Crystal structures of Mg6FeCO8 (computed, from a machine-learned potential, ±2 kcal/mol)

A) Amm2, 152.5 Å³ per formula unit, relative energy 0.0 kcal/mol; a = 9.011 Å, b = 5.861 Å, c = 5.773 Å
   Mg: 6 O at 2.02–2.44 Å
   Fe: 6 O at 2.04–2.32 Å
   C: 2 O at 1.33 Å
   O: 2 to 6 Mg at 2.02–2.44 Å, 0 to 2 Fe at 2.04–2.32 Å, 0 to 1 C at 1.33 Å
B) Amm2, 152.6 Å³ per formula unit, relative energy 6.9 kcal/mol; a = 8.856 Å, b = 5.889 Å, c = 5.850 Å
   Mg: 6 O at 2.07–2.35 Å
   Fe: 6 O at 2.03–2.08 Å
   C: 2 O at 1.35 Å
   O: 0 to 2 Fe at 2.03–2.08 Å, 4 to 6 Mg at 2.07–2.35 Å, 0 to 1 C at 1.35 Å

Crystal structures of Mg6FeCd (±7 meV/atom)

A) Amm2, 161.5 Å³ per formula unit, relative energy 1 meV/atom
   Mg: 2 Cd at 3.03 Å, 8 Mg at 3.03–3.12 Å, 2 Fe at 3.06–3.09 Å
   Mg: 10 Mg at 3.04–3.08 Å, 2 Fe at 3.09 Å
   Mg: 2 Cd at 2.95–3.20 Å, 8 Mg at 2.96–3.22 Å, 2 Fe at 2.97 Å
   Mg: 10 Mg at 3.03–3.10 Å, 2 Cd at 3.09 Å
   Cd: 10 Mg at 2.95–3.20 Å, 2 Fe at 3.04 Å
   Fe: 10 Mg at 2.97–3.09 Å, 2 Cd at 3.04 Å
B) Amm2, 161.2 Å³ per formula unit, relative energy 0 meV/atom
   Mg: 8 Mg at 3.03–3.12 Å, 2 Fe at 3.05–3.11 Å, 2 Cd at 3.08 Å
   Mg: 8 Mg at 2.96–3.21 Å, 2 Fe at 2.99 Å, 2 Cd at 3.04 Å
   Mg: 10 Mg at 2.96–3.21 Å, 2 Fe at 2.96 Å
   Mg: 2 Cd at 3.01 Å, 10 Mg at 3.03–3.10 Å
   Cd: 10 Mg at 3.01–3.09 Å, 2 Fe at 3.10 Å
   Fe: 10 Mg at 2.96–3.11 Å, 2 Cd at 3.10 Å

Crystal structures of Mg6FeCo (±5 kJ/mol)

A) Amm2, 146.3 Å³ per formula unit, relative energy 11.2 kJ/mol; a = 4.751 Å, b = 5.881 Å, c = 10.474 Å
   Mg (0.000, 0.250, 0.420): 8 Mg at 2.94–2.99 Å, 2 Fe at 2.99–3.02 Å, 2 Co at 2.99–3.01 Å
   Mg (0.500, 0.748, 0.086): 8 Mg at 2.85–3.16 Å, 2 Co at 2.92 Å, 2 Fe at 2.94 Å
   Mg (0.500, 0.000, 0.322): 2 Fe at 2.85 Å, 10 Mg at 2.88–3.13 Å
   Mg (0.500, 0.500, 0.320): 2 Co at 2.84 Å, 10 Mg at 2.85–3.16 Å
   Fe (0.000, 0.000, 0.171): 10 Mg at 2.85–3.02 Å, 2 Co at 2.94 Å
   Co (0.000, 0.500, 0.171): 10 Mg at 2.84–3.01 Å, 2 Fe at 2.94 Å

B) Amm2, 148.2 Å³ per formula unit, relative energy 0.0 kJ/mol; a = 4.709 Å, b = 5.932 Å, c = 10.614 Å
   Mg (0.500, 0.262, 0.086): 2 Fe at 2.78–3.30 Å, 8 Mg at 2.82–3.11 Å, 2 Co at 2.96 Å
   Mg (0.500, 0.000, 0.332): 10 Mg at 2.93–3.05 Å, 2 Fe at 2.97 Å
   Mg (0.000, 0.738, 0.413): 2 Co at 2.75–3.33 Å, 8 Mg at 2.83–3.11 Å, 2 Fe at 2.95 Å
   Mg (0.000, 0.000, 0.168): 10 Mg at 2.93–3.06 Å, 2 Co at 2.97 Å
   Fe (0.500, 0.500, 0.312): 2 Co at 2.69 Å, 10 Mg at 2.78–3.30 Å
   Co (0.000, 0.500, 0.190): 2 Fe at 2.69 Å, 10 Mg at 2.75–3.33 Å